Crystal structures of Zr3O (computed, ±3 kJ/mol)

a) P6_322, 70.5 Å³ per formula unit, energy above the lowest 1.3 kJ/mol
   Zr: 2 O at 2.26 Å
   O: 6 Zr at 2.26 Å

b) R-3c, 70.6 Å³ per formula unit, energy above the lowest 0.0 kJ/mol
   Zr: 2 O at 2.26 Å
   O: 6 Zr at 2.26 Å

c) R32, 70.6 Å³ per formula unit, energy above the lowest 0.4 kJ/mol
   Zr: 2 O at 2.26 Å
   Zr: 2 O at 2.26 Å
   Zr: 2 O at 2.26 Å
   O: 6 Zr at 2.26 Å
   O: 6 Zr at 2.26 Å